## Relaxed crystal structures (calculated, ±0.05 eV/atom)

CoMnFeP3O12
Space group Pmn2_1 (No. 31), 72 atoms in the conventional cell
Cell: a = 5.791 Å, b = 9.635 Å, c = 14.267 Å
Mn ×2 at 0.0000 0.5289 0.5229; neighbours 6 O at 1.85–2.18 Å
Mn ×2 at 0.0000 0.0304 0.6409; neighbours 6 O at 1.85–2.25 Å
Fe ×2 at 0.0000 0.5214 0.1867; neighbours 6 O at 1.88–2.14 Å
Fe ×2 at 0.0000 0.0249 0.3151; neighbours 6 O at 1.91–2.12 Å
Co ×2 at 0.0000 0.5248 0.8517; neighbours 6 O at 1.86–2.14 Å
Co ×2 at 0.0000 0.0198 0.9826; neighbours 6 O at 1.83–2.09 Å
P ×2 at 0.5000 0.6573 0.8730; neighbours 4 O at 1.52–1.55 Å
P ×2 at 0.5000 0.6592 0.5346; neighbours 4 O at 1.51–1.56 Å
P ×2 at 0.5000 0.6561 0.2014; neighbours 4 O at 1.52–1.55 Å
P ×2 at 0.5000 0.1567 0.9634; neighbours 4 O at 1.52–1.55 Å
P ×2 at 0.5000 0.1603 0.6305; neighbours 4 O at 1.50–1.57 Å
P ×2 at 0.5000 0.1557 0.2968; neighbours 4 O at 1.52–1.55 Å
O ×2 at 0.0000 0.6876 0.7816; neighbours 1 P at 1.52 Å, 1 Co at 1.86 Å
O ×2 at 0.0000 0.6871 0.4478; neighbours 1 P at 1.52 Å, 1 Mn at 1.86 Å
O ×2 at 0.0000 0.6860 0.1106; neighbours 1 P at 1.51 Å, 1 Fe at 1.92 Å
O ×2 at 0.5000 0.6328 0.7679; neighbours 1 P at 1.52 Å, 1 Fe at 1.88 Å
O ×2 at 0.5000 0.6300 0.4304; neighbours 1 P at 1.51 Å, 1 Co at 1.87 Å
O ×2 at 0.5000 0.6297 0.0965; neighbours 1 P at 1.52 Å, 1 Mn at 1.85 Å
O ×4 at 0.7075 0.5844 0.9214; neighbours 1 P at 1.55 Å, 1 Co at 2.05 Å, 1 Mn at 2.18 Å
O ×4 at 0.7046 0.5878 0.5863; neighbours 1 P at 1.56 Å, 1 Mn at 2.02 Å, 1 Fe at 2.14 Å
O ×4 at 0.7063 0.5840 0.2513; neighbours 1 P at 1.55 Å, 1 Fe at 2.03 Å, 1 Co at 2.14 Å
O ×2 at 0.0000 0.1881 0.7177; neighbours 1 P at 1.52 Å, 1 Mn at 1.87 Å
O ×2 at 0.0000 0.1877 0.3915; neighbours 1 P at 1.52 Å, 1 Fe at 1.91 Å
O ×2 at 0.0000 0.1853 0.0511; neighbours 1 P at 1.52 Å, 1 Co at 1.87 Å
O ×2 at 0.5000 0.1334 0.7342; neighbours 1 P at 1.50 Å, 1 Fe at 1.91 Å
O ×2 at 0.5000 0.1284 0.4021; neighbours 1 P at 1.52 Å, 1 Co at 1.83 Å
O ×2 at 0.5000 0.1297 0.0688; neighbours 1 P at 1.53 Å, 1 Mn at 1.85 Å
O ×4 at 0.7054 0.0862 0.9129; neighbours 1 P at 1.55 Å, 1 Co at 2.08 Å, 1 Fe at 2.12 Å
O ×4 at 0.7051 0.0855 0.5799; neighbours 1 P at 1.57 Å, 1 Mn at 1.99 Å, 1 Co at 2.09 Å
O ×4 at 0.7080 0.0852 0.2484; neighbours 1 P at 1.55 Å, 1 Fe at 2.03 Å, 1 Mn at 2.25 Å
Volume 199.0 Å³ per formula unit, formation energy -2.151 eV/atom

---

Mn3FeCo2P3
Space group Pm (No. 6), 36 atoms in the conventional cell
Cell: a = 5.928 Å, b = 3.497 Å, c = 20.048 Å, β = 90.08 °
Mn ×1 at 0.4733 0.0000 0.0561; neighbours 5 P at 2.44–2.54 Å, 5 Co at 2.69–2.76 Å, 1 Fe at 2.73 Å, 6 Mn at 2.87–3.50 Å
Mn ×1 at 0.4733 0.0000 0.3901; neighbours 5 P at 2.46–2.53 Å, 4 Co at 2.68 Å, 2 Fe at 2.73–2.75 Å, 6 Mn at 2.89–3.50 Å
Mn ×1 at 0.4738 0.0000 0.7230; neighbours 5 P at 2.44–2.54 Å, 5 Co at 2.68–2.76 Å, 1 Fe at 2.73 Å, 6 Mn at 2.87–3.50 Å
Mn ×1 at 0.9720 0.0000 0.1099; neighbours 5 P at 2.46–2.53 Å, 5 Co at 2.68–2.73 Å, 1 Fe at 2.75 Å, 6 Mn at 2.89–3.50 Å
Mn ×1 at 0.9742 0.0000 0.4437; neighbours 5 P at 2.44–2.53 Å, 4 Co at 2.69 Å, 2 Fe at 2.73–2.75 Å, 6 Mn at 2.88–3.50 Å
Mn ×1 at 0.9730 0.0000 0.7770; neighbours 5 P at 2.44–2.53 Å, 5 Co at 2.68–2.73 Å, 1 Fe at 2.75 Å, 6 Mn at 2.88–3.50 Å
Mn ×1 at 0.5258 0.5000 0.2764; neighbours 5 P at 2.45–2.51 Å, 4 Fe at 2.69–2.72 Å, 2 Co at 2.74 Å, 6 Mn at 2.89–3.50 Å
Mn ×1 at 0.5264 0.5000 0.6106; neighbours 5 P at 2.43–2.53 Å, 2 Fe at 2.69 Å, 4 Co at 2.72–2.76 Å, 6 Mn at 2.87–3.50 Å
Mn ×1 at 0.5256 0.5000 0.9437; neighbours 5 P at 2.43–2.53 Å, 2 Fe at 2.69 Å, 4 Co at 2.72–2.76 Å, 6 Mn at 2.87–3.50 Å
Mn ×1 at 0.0255 0.5000 0.2235; neighbours 5 P at 2.45–2.51 Å, 4 Fe at 2.69–2.72 Å, 2 Co at 2.75 Å, 6 Mn at 2.89–3.50 Å
Mn ×1 at 0.0270 0.5000 0.5570; neighbours 5 P at 2.44–2.52 Å, 4 Co at 2.68–2.76 Å, 2 Fe at 2.72 Å, 6 Mn at 2.88–3.50 Å
Mn ×1 at 0.0261 0.5000 0.8901; neighbours 5 P at 2.44–2.52 Å, 4 Co at 2.68–2.75 Å, 2 Fe at 2.72 Å, 6 Mn at 2.88–3.50 Å
Fe ×1 at 0.3547 0.0000 0.1876; neighbours 4 P at 2.21–2.25 Å, 2 Co at 2.60 Å, 6 Mn at 2.69–2.75 Å, 2 Fe at 3.50 Å
Fe ×1 at 0.3565 0.0000 0.5216; neighbours 4 P at 2.20–2.25 Å, 2 Co at 2.61 Å, 6 Mn at 2.69–2.75 Å, 2 Fe at 3.50 Å
Fe ×1 at 0.3558 0.0000 0.8547; neighbours 4 P at 2.20–2.25 Å, 2 Co at 2.60 Å, 6 Mn at 2.69–2.75 Å, 2 Fe at 3.50 Å
Fe ×1 at 0.8552 0.0000 0.3123; neighbours 4 P at 2.21–2.25 Å, 2 Co at 2.61 Å, 6 Mn at 2.69–2.75 Å, 2 Fe at 3.50 Å
Co ×1 at 0.8580 0.0000 0.6451; neighbours 4 P at 2.21–2.25 Å, 2 Co at 2.59 Å, 6 Mn at 2.68–2.76 Å
Co ×1 at 0.8574 0.0000 0.9782; neighbours 4 P at 2.20–2.25 Å, 2 Co at 2.59 Å, 6 Mn at 2.68–2.76 Å
Co ×1 at 0.6456 0.5000 0.1444; neighbours 4 P at 2.19–2.26 Å, 2 Fe at 2.60 Å, 6 Mn at 2.69–2.75 Å
Co ×1 at 0.6466 0.5000 0.4778; neighbours 4 P at 2.20–2.26 Å, 2 Fe at 2.61 Å, 6 Mn at 2.68–2.76 Å
Co ×1 at 0.6452 0.5000 0.8112; neighbours 4 P at 2.19–2.26 Å, 2 Fe at 2.60 Å, 6 Mn at 2.68–2.75 Å
Co ×1 at 0.1428 0.5000 0.0220; neighbours 4 P at 2.20–2.25 Å, 2 Co at 2.59 Å, 6 Mn at 2.68–2.76 Å
Co ×1 at 0.1471 0.5000 0.3557; neighbours 4 P at 2.20–2.26 Å, 2 Fe at 2.61 Å, 6 Mn at 2.69–2.75 Å
Co ×1 at 0.1433 0.5000 0.6888; neighbours 4 P at 2.20–2.25 Å, 2 Co at 2.59 Å, 6 Mn at 2.68–2.76 Å
P ×1 at 0.7275 0.0000 0.2089; neighbours 2 Fe at 2.21–2.25 Å, 2 Co at 2.23 Å, 5 Mn at 2.46–2.51 Å
P ×1 at 0.7297 0.0000 0.5418; neighbours 3 Co at 2.21–2.22 Å, 1 Fe at 2.25 Å, 5 Mn at 2.44–2.53 Å
P ×1 at 0.7290 0.0000 0.8750; neighbours 3 Co at 2.20–2.22 Å, 1 Fe at 2.25 Å, 5 Mn at 2.44–2.53 Å
P ×1 at 0.2277 0.0000 0.2910; neighbours 2 Fe at 2.21–2.25 Å, 2 Co at 2.23 Å, 5 Mn at 2.46–2.51 Å
P ×1 at 0.2316 0.0000 0.6247; neighbours 1 Fe at 2.20 Å, 3 Co at 2.23–2.25 Å, 5 Mn at 2.44–2.52 Å
P ×1 at 0.2309 0.0000 0.9578; neighbours 1 Fe at 2.20 Å, 3 Co at 2.23–2.25 Å, 5 Mn at 2.44–2.52 Å
P ×1 at 0.2699 0.5000 0.1253; neighbours 2 Co at 2.20–2.26 Å, 2 Fe at 2.21 Å, 5 Mn at 2.45–2.54 Å
P ×1 at 0.2711 0.5000 0.4590; neighbours 2 Co at 2.20–2.26 Å, 2 Fe at 2.21 Å, 5 Mn at 2.44–2.53 Å
P ×1 at 0.2700 0.5000 0.7921; neighbours 2 Co at 2.20–2.26 Å, 2 Fe at 2.21 Å, 5 Mn at 2.44–2.54 Å
P ×1 at 0.7683 0.5000 0.0413; neighbours 4 Co at 2.19–2.25 Å, 5 Mn at 2.43–2.53 Å
P ×1 at 0.7714 0.5000 0.3746; neighbours 2 Co at 2.20–2.26 Å, 2 Fe at 2.21 Å, 5 Mn at 2.45–2.53 Å
P ×1 at 0.7690 0.5000 0.7083; neighbours 4 Co at 2.19–2.25 Å, 5 Mn at 2.43–2.53 Å
Volume 103.9 Å³ per formula unit, formation energy -0.631 eV/atom

---

NdMo2Fe5Co5
Space group P-1 (No. 2), 13 atoms in the conventional cell
Cell: a = 4.711 Å, b = 6.484 Å, c = 6.500 Å, α = 82.52 °, β = 68.77 °, γ = 69.16 °
Nd ×1 at 0.0000 0.0000 0.0000; neighbours 10 Co at 3.01–3.24 Å, 8 Fe at 3.06–3.26 Å, 2 Mo at 3.09 Å, 2 Nd at 4.71 Å
Fe ×2 at 0.0007 0.3593 0.6443; neighbours 4 Fe at 2.44–2.63 Å, 5 Co at 2.59–2.65 Å, 4 Mo at 2.88–2.93 Å, 1 Nd at 3.06 Å
Fe ×1 at 0.5000 0.5000 0.0000; neighbours 6 Co at 2.36–2.45 Å, 2 Fe at 2.61 Å, 2 Mo at 2.62 Å, 2 Nd at 3.26 Å
Fe ×1 at 0.5000 0.0000 0.5000; neighbours 4 Fe at 2.36–2.63 Å, 4 Co at 2.46 Å, 2 Mo at 2.62 Å, 2 Nd at 3.25 Å
Fe ×1 at 0.0000 0.0000 0.5000; neighbours 4 Fe at 2.36–2.62 Å, 4 Co at 2.45 Å, 2 Mo at 2.63 Å, 2 Nd at 3.25 Å
Co ×2 at 0.4979 0.7820 0.2187; neighbours 5 Fe at 2.45–2.64 Å, 3 Co at 2.47–2.70 Å, 2 Mo at 2.69 Å, 2 Nd at 3.01 Å
Co ×2 at 0.2727 0.2275 0.2270; neighbours 5 Fe at 2.44–2.65 Å, 3 Co at 2.46–2.70 Å, 2 Mo at 2.61 Å, 2 Nd at 3.05–3.07 Å
Co ×1 at 0.0000 0.5000 0.0000; neighbours 4 Fe at 2.36–2.59 Å, 4 Co at 2.46–2.47 Å, 2 Mo at 2.60 Å, 2 Nd at 3.24 Å
Mo ×2 at 0.3582 0.6392 0.6414; neighbours 1 Mo at 2.41 Å, 5 Co at 2.60–2.70 Å, 7 Fe at 2.62–2.93 Å, 1 Nd at 3.09 Å
Volume 173.0 Å³ per formula unit, formation energy -0.004 eV/atom


## Relaxed crystal structures (±3 kJ/mol per atom)

### Sr10Co2Fe3Mo5O30
Space group P-1 (No. 2), 50 atoms in the conventional cell
Cell: a = 7.814 Å, b = 9.590 Å, c = 9.660 Å, α = 81.09 °, β = 66.15 °, γ = 65.96 °
Sr ×2 at 0.5497 0.6010 0.2998; neighbours 12 O at 2.60–2.98 Å
Sr ×2 at 0.7502 0.9993 0.4997; neighbours 12 O at 2.60–2.99 Å
Sr ×2 at 0.1486 0.8004 0.9012; neighbours 12 O at 2.60–2.99 Å
Sr ×2 at 0.3508 0.1993 0.0995; neighbours 12 O at 2.60–2.99 Å
Sr ×2 at 0.9507 0.3998 0.6999; neighbours 12 O at 2.60–2.98 Å
Fe ×2 at 0.1002 0.6990 0.6002; neighbours 6 O at 2.01–2.03 Å
Fe ×1 at 0.5000 0.5000 0.0000; neighbours 6 O at 2.00–2.03 Å
Co ×2 at 0.3000 0.1005 0.7997; neighbours 6 O at 2.04–2.06 Å
Mo ×2 at 0.5985 0.7013 0.6004; neighbours 6 O at 1.89–1.94 Å
Mo ×2 at 0.8003 0.0992 0.8004; neighbours 6 O at 1.90–1.95 Å
Mo ×1 at 0.0000 0.5000 0.0000; neighbours 6 O at 1.90–1.95 Å
O ×2 at 0.9506 0.4020 0.1967; neighbours 1 Mo at 1.95 Å, 1 Fe at 2.01 Å, 4 Sr at 2.76 Å
O ×2 at 0.1506 0.8021 0.3962; neighbours 1 Mo at 1.95 Å, 1 Fe at 2.03 Å, 4 Sr at 2.76 Å
O ×2 at 0.5515 0.6018 0.7953; neighbours 1 Mo at 1.94 Å, 1 Fe at 2.03 Å, 4 Sr at 2.76 Å
O ×2 at 0.7518 0.0031 0.9925; neighbours 1 Mo at 1.90 Å, 1 Co at 2.06 Å, 4 Sr at 2.75 Å
O ×2 at 0.3511 0.2047 0.5926; neighbours 1 Mo at 1.90 Å, 1 Co at 2.05 Å, 4 Sr at 2.75–2.77 Å
O ×2 at 0.5791 0.1075 0.3023; neighbours 1 Mo at 1.89 Å, 1 Co at 2.04 Å, 4 Sr at 2.60–2.98 Å
O ×2 at 0.9819 0.9040 0.7009; neighbours 1 Mo at 1.93 Å, 1 Fe at 2.01 Å, 4 Sr at 2.60–2.99 Å
O ×2 at 0.3813 0.7038 0.1023; neighbours 1 Mo at 1.94 Å, 1 Fe at 2.01 Å, 4 Sr at 2.60–2.98 Å
O ×2 at 0.7797 0.5038 0.5036; neighbours 1 Mo at 1.94 Å, 1 Fe at 2.01 Å, 4 Sr at 2.60–2.98 Å
O ×2 at 0.1773 0.3075 0.9042; neighbours 1 Mo at 1.90 Å, 1 Co at 2.04 Å, 4 Sr at 2.61–2.97 Å
O ×2 at 0.7745 0.4727 0.9864; neighbours 1 Mo at 1.94 Å, 1 Fe at 2.00 Å, 4 Sr at 2.60–2.98 Å
O ×2 at 0.1753 0.2739 0.3858; neighbours 1 Mo at 1.93 Å, 1 Fe at 2.01 Å, 4 Sr at 2.61–2.97 Å
O ×2 at 0.5800 0.0738 0.7849; neighbours 1 Mo at 1.90 Å, 1 Co at 2.04 Å, 4 Sr at 2.60–2.98 Å
O ×2 at 0.9792 0.8727 0.1877; neighbours 1 Mo at 1.90 Å, 1 Co at 2.04 Å, 4 Sr at 2.60–2.98 Å
O ×2 at 0.3759 0.6717 0.5867; neighbours 1 Mo at 1.93 Å, 1 Fe at 2.01 Å, 4 Sr at 2.60–2.99 Å
Volume 604.6 Å³ per formula unit, formation energy -12393 kJ/mol

### Sr10CoFe4Mo5O30
Space group I4/m (No. 87), 100 atoms in the conventional cell
Cell: a = 12.362 Å, c = 7.910 Å
Sr ×16 at 0.5999 0.3004 0.2497; neighbours 12 O at 2.61–2.97 Å
Sr ×4 at 0.5000 0.0000 0.7500; neighbours 12 O at 2.60–2.96 Å
Fe ×8 at 0.3002 0.8999 0.5000; neighbours 6 O at 2.00–2.02 Å
Co ×2 at 0.0000 0.0000 0.0000; neighbours 6 O at 2.04 Å
Mo ×8 at 0.4003 0.2006 0.5000; neighbours 6 O at 1.89–1.94 Å
Mo ×2 at 0.0000 0.0000 0.5000; neighbours 6 O at 1.90–1.94 Å
O ×16 at 0.6995 0.1000 0.2450; neighbours 1 Mo at 1.94 Å, 1 Fe at 2.02 Å, 4 Sr at 2.76 Å
O ×4 at 0.5000 0.5000 0.2405; neighbours 1 Mo at 1.90 Å, 1 Co at 2.05 Å, 4 Sr at 2.76 Å
O ×8 at 0.8381 0.0323 0.0000; neighbours 1 Mo at 1.89 Å, 1 Co at 2.04 Å, 4 Sr at 2.61–2.96 Å
O ×8 at 0.1414 0.9319 0.5000; neighbours 1 Mo at 1.94 Å, 1 Fe at 2.00 Å, 4 Sr at 2.61–2.95 Å
O ×8 at 0.4399 0.8320 0.0000; neighbours 1 Mo at 1.93 Å, 1 Fe at 2.02 Å, 4 Sr at 2.61–2.96 Å
O ×8 at 0.2406 0.2318 0.0000; neighbours 1 Mo at 1.93 Å, 1 Fe at 2.01 Å, 4 Sr at 2.61–2.96 Å
O ×8 at 0.5406 0.1310 0.5000; neighbours 1 Mo at 1.94 Å, 1 Fe at 2.00 Å, 4 Sr at 2.60–2.97 Å
Volume 604.4 Å³ per formula unit, formation energy -12451 kJ/mol